# Relaxed crystal structures (calculated, from a machine-learned potential, ±0.05 eV/atom)

### Na10Mg4Al4Si3S9O48
Space group P1 (No. 1), 234 atoms in the conventional cell
Cell: a = 8.579 Å, b = 14.895 Å, c = 21.781 Å, α = 93.00 °, β = 90.71 °, γ = 90.79 °
Na: neighbours 5 to 9 O at 2.18–3.05 Å
Mg: neighbours 6 O at 1.85–2.40 Å
Al: neighbours 4 to 6 O at 1.71–2.20 Å
Si: neighbours 4 O at 1.57–1.68 Å
S: neighbours 4 O at 1.43–1.51 Å
O: neighbours 0 to 1 S at 1.43–1.51 Å, 0 to 1 Mg at 1.85–2.40 Å, 0 to 3 Na at 2.18–3.05 Å, 0 to 1 Si at 1.57–1.68 Å, 0 to 1 Al at 1.71–2.20 Å
Volume 926.4 Å³ per formula unit, formation energy -2.341 eV/atom

---

### LuTaOs2
Space group Fm-3m (No. 225), 16 atoms in the conventional cell
Cell: a = 6.442 Å
Lu ×4 at 0.0000 0.5000 0.0000; neighbours 8 Os at 2.79 Å, 6 Ta at 3.22 Å, 12 Lu at 4.56 Å
Ta ×4 at 0.0000 0.0000 0.0000; neighbours 8 Os at 2.79 Å, 6 Lu at 3.22 Å
Os ×8 at 0.7500 0.2500 0.7500; neighbours 4 Lu at 2.79 Å, 4 Ta at 2.79 Å, 6 Os at 3.22 Å
Volume 66.8 Å³ per formula unit, formation energy -0.372 eV/atom

---

### Na2TlCuCl6
Space group Fm-3m (No. 225), 40 atoms in the conventional cell
Cell: a = 10.004 Å
Na ×8 at 0.2500 0.7500 0.2500
Tl ×4 at 0.0000 0.5000 0.5000; neighbours 6 Cl at 2.56 Å
Cu ×4 at 0.5000 0.0000 0.0000; neighbours 6 Cl at 2.44 Å
Cl ×24 at 0.2559 0.0000 0.0000; neighbours 1 Cu at 2.44 Å, 1 Tl at 2.56 Å
Volume 250.3 Å³ per formula unit, formation energy -1.183 eV/atom

---

### ZrCu2Hg
Space group Fm-3m (No. 225), 16 atoms in the conventional cell
Cell: a = 6.317 Å
Zr ×4 at 0.0000 0.5000 0.0000; neighbours 8 Cu at 2.74 Å, 6 Hg at 3.16 Å
Cu ×8 at 0.7500 0.2500 0.7500; neighbours 4 Hg at 2.74 Å, 4 Zr at 2.74 Å, 6 Cu at 3.16 Å
Hg ×4 at 0.0000 0.0000 0.0000; neighbours 8 Cu at 2.74 Å, 6 Zr at 3.16 Å
Volume 63.0 Å³ per formula unit, formation energy -0.241 eV/atom

---

### DyMo2SbO9
Space group C2/c (No. 15), 104 atoms in the conventional cell
Cell: a = 12.865 Å, b = 14.055 Å, c = 10.679 Å, β = 123.87 °
Dy ×4 at 0.0000 0.8742 0.7500; neighbours 8 O at 2.32–2.38 Å
Dy ×4 at 0.0000 0.3298 0.7500; neighbours 8 O at 2.30–2.43 Å
Sb ×8 at 0.8650 0.4816 0.9656; neighbours 4 O at 1.99–2.26 Å
Mo ×8 at 0.3465 0.3931 0.9726; neighbours 5 O at 1.73–2.72 Å
Mo ×8 at 0.2537 0.3123 0.3038; neighbours 4 O at 1.74–1.82 Å
O ×8 at 0.2133 0.4239 0.2009; neighbours 1 Mo at 1.82 Å, 1 Sb at 1.99 Å
O ×8 at 0.6350 0.4119 0.6774; neighbours 1 Mo at 1.77 Å, 1 Dy at 2.32 Å
O ×8 at 0.8125 0.5911 0.0759; neighbours 1 Mo at 1.82 Å, 1 Sb at 2.26 Å, 1 Dy at 2.35 Å
O ×8 at 0.0825 0.2145 0.9347; neighbours 1 Mo at 1.76 Å, 1 Dy at 2.30 Å
O ×8 at 0.1179 0.7365 0.7743; neighbours 1 Mo at 1.74 Å, 1 Dy at 2.38 Å
O ×8 at 0.4202 0.5150 0.6010; neighbours 1 Mo at 1.73 Å, 1 Dy at 2.38 Å
O ×8 at 0.1384 0.8349 0.0049; neighbours 1 Mo at 1.74 Å, 1 Dy at 2.34 Å
O ×8 at 0.9817 0.5575 0.3984; neighbours 2 Sb at 1.99–2.07 Å, 1 Dy at 2.34 Å
O ×8 at 0.8196 0.7303 0.2432; neighbours 2 Mo at 1.75–2.72 Å, 1 Dy at 2.43 Å
Volume 200.4 Å³ per formula unit, formation energy -2.321 eV/atom

---

### Cr3Fe2O8
Space group Cm (No. 8), 26 atoms in the conventional cell
Cell: a = 10.082 Å, b = 5.825 Å, c = 5.844 Å, β = 124.83 °
Cr ×4 at 0.3771 0.7559 0.3770; neighbours 6 O at 1.92–2.04 Å
Cr ×2 at 0.6215 0.0000 0.3929; neighbours 6 O at 1.79–2.06 Å
Fe ×2 at 0.9997 0.0000 0.0033; neighbours 4 O at 1.88–1.91 Å
Fe ×2 at 0.6178 0.0000 0.8686; neighbours 6 O at 1.91–2.05 Å
O ×2 at 0.3889 0.0000 0.6088; neighbours 1 Fe at 1.91 Å, 2 Cr at 1.92 Å
O ×4 at 0.6128 0.7756 0.5939; neighbours 2 Cr at 1.79–1.96 Å, 1 Fe at 2.05 Å
O ×2 at 0.3926 0.0000 0.1709; neighbours 3 Cr at 1.89–1.93 Å
O ×2 at 0.8681 0.0000 0.6049; neighbours 1 Fe at 1.91 Å, 3 Cr at 2.04 Å
O ×4 at 0.6332 0.7672 0.1391; neighbours 2 Fe at 1.91–2.02 Å, 2 Cr at 2.02–2.06 Å
O ×2 at 0.8651 0.0000 0.1305; neighbours 2 Fe at 1.88–2.05 Å, 2 Cr at 2.03 Å
Volume 140.9 Å³ per formula unit, formation energy -1.925 eV/atom

---

### NiFe2O4
Space group Fd-3m (No. 227), 56 atoms in the conventional cell, origin choice 2
Cell: a = 8.378 Å
Fe ×16 at 0.0000 0.7500 0.2500; neighbours 6 O at 2.02 Å
Ni ×8 at 0.8750 0.8750 0.8750; neighbours 4 O at 1.96 Å
O ×32 at 0.2401 0.5099 0.0099; neighbours 1 Ni at 1.96 Å, 3 Fe at 2.02 Å
Volume 73.5 Å³ per formula unit, formation energy -1.523 eV/atom

---

### Li2Hf2O5
Space group P2_1/c (No. 14), 36 atoms in the conventional cell
Cell: a = 10.312 Å, b = 3.785 Å, c = 12.854 Å, β = 126.57 °
Li ×4 at 0.4779 0.2571 0.5652; neighbours 4 O at 1.97–2.09 Å
Li ×4 at 0.5767 0.2804 0.8310; neighbours 4 O at 1.95 Å
Hf ×4 at 0.1747 0.7049 0.3684; neighbours 6 O at 1.91–2.41 Å
Hf ×4 at 0.8294 0.8313 0.8576; neighbours 7 O at 1.93–3.00 Å
O ×4 at 0.3986 0.7525 0.5064; neighbours 1 Hf at 1.91 Å, 4 Li at 1.95–2.04 Å
O ×4 at 0.1144 0.2000 0.2929; neighbours 4 Hf at 2.03–2.41 Å
O ×4 at 0.7773 0.3108 0.7718; neighbours 3 Hf at 2.02–2.16 Å
O ×4 at 0.9143 0.1892 0.0231; neighbours 4 Hf at 2.08–3.00 Å
O ×4 at 0.6310 0.7793 0.8402; neighbours 1 Hf at 1.93 Å, 4 Li at 1.95–2.09 Å
Volume 100.7 Å³ per formula unit, formation energy -3.230 eV/atom

* * *

# Relaxed crystal structures (±5 kJ/mol per atom)

### ErMn3Fe3Sn6
Space group P6mm (No. 183), 13 atoms in the conventional cell
Cell: a = 5.417 Å, c = 8.906 Å
Er ×1 at 0.0000 0.0000 0.0006; neighbours 8 Sn at 2.99–3.13 Å, 6 Mn at 3.49 Å, 6 Fe at 3.50 Å
Mn ×3 at 0.5000 0.0000 0.2470; neighbours 6 Sn at 2.71–2.82 Å, 4 Mn at 2.71 Å, 2 Er at 3.49 Å
Fe ×3 at 0.5000 0.0000 0.7522; neighbours 6 Sn at 2.70–2.82 Å, 4 Fe at 2.71 Å, 2 Er at 3.50 Å
Sn ×1 at 0.0000 0.0000 0.3367; neighbours 6 Mn at 2.82 Å, 7 Sn at 2.92–3.45 Å, 1 Er at 2.99 Å
Sn ×1 at 0.0000 0.0000 0.6643; neighbours 6 Fe at 2.82 Å, 7 Sn at 2.92–3.45 Å, 1 Er at 2.99 Å
Sn ×2 at 0.3333 0.6667 0.9989; neighbours 3 Fe at 2.70 Å, 3 Mn at 2.71 Å, 3 Sn at 3.13 Å, 3 Er at 3.13 Å
Sn ×2 at 0.3333 0.6667 0.5015; neighbours 3 Fe at 2.73 Å, 3 Mn at 2.75 Å, 9 Sn at 3.13–3.45 Å
Volume 226.3 Å³ per formula unit, formation energy -253 kJ/mol

---

### MgV3O4F4
Space group Pm (No. 6), 12 atoms in the conventional cell
Cell: a = 4.683 Å, b = 3.042 Å, c = 9.624 Å, β = 92.15 °
Mg ×1 at 0.5161 0.0000 0.0997; neighbours 6 F at 1.95–2.04 Å
V ×1 at 0.0070 0.5000 0.8501; neighbours 3 O at 1.84–1.92 Å, 3 F at 2.08–2.10 Å
V ×1 at 0.4860 0.5000 0.3952; neighbours 3 O at 1.69–1.90 Å, 3 F at 2.08 Å, 2 V at 2.85 Å
V ×1 at 0.4926 0.0000 0.6455; neighbours 6 O at 1.89–2.14 Å, 2 V at 2.85 Å
O ×1 at 0.6894 0.0000 0.4633; neighbours 3 V at 1.90–2.01 Å
O ×1 at 0.6930 0.5000 0.7286; neighbours 3 V at 1.84–1.94 Å
O ×1 at 0.2663 0.5000 0.5305; neighbours 3 V at 1.69–2.14 Å
O ×1 at 0.2005 0.0000 0.7755; neighbours 3 V at 1.89–1.92 Å
F ×1 at 0.6913 0.5000 0.2062; neighbours 2 Mg at 1.99 Å, 1 V at 2.09 Å
F ×1 at 0.8194 0.0000 0.9667; neighbours 1 Mg at 1.95 Å, 2 V at 2.10 Å
F ×1 at 0.2953 0.0000 0.2779; neighbours 1 Mg at 2.04 Å, 2 V at 2.08 Å
F ×1 at 0.2999 0.5000 0.0175; neighbours 2 Mg at 1.98 Å, 1 V at 2.08 Å
Volume 137.0 Å³ per formula unit, formation energy -3386 kJ/mol

---

### ErFe5Al7
Space group Imm2 (No. 44), 26 atoms in the conventional cell
Cell: a = 5.004 Å, b = 8.632 Å, c = 8.621 Å
Er ×2 at 0.5000 0.0000 0.4956; neighbours 10 Al at 2.88–3.20 Å, 10 Fe at 3.19–3.33 Å
Al ×2 at 0.5000 0.0000 0.8400; neighbours 4 Fe at 2.61 Å, 5 Al at 2.69–2.85 Å, 1 Er at 2.97 Å
Al ×2 at 0.5000 0.0000 0.1612; neighbours 6 Fe at 2.61–2.66 Å, 3 Al at 2.77–2.89 Å, 1 Er at 2.88 Å
Al ×4 at 0.0000 0.8420 0.0078; neighbours 5 Fe at 2.57–2.66 Å, 4 Al at 2.73–2.78 Å, 1 Er at 2.95 Å
Al ×2 at 0.0000 0.0000 0.7266; neighbours 4 Fe at 2.50 Å, 6 Al at 2.69–2.78 Å, 2 Er at 3.20 Å
Al ×4 at 0.5000 0.2911 0.9956; neighbours 5 Fe at 2.48–2.68 Å, 5 Al at 2.69–2.89 Å, 2 Er at 3.08 Å
Fe ×8 at 0.2483 0.7504 0.7513; neighbours 7 Al at 2.48–2.66 Å, 3 Fe at 2.48–2.52 Å, 2 Er at 3.26–3.33 Å
Fe ×2 at 0.0000 0.0000 0.2652; neighbours 4 Fe at 2.50 Å, 6 Al at 2.61–2.68 Å, 2 Er at 3.19 Å
Volume 186.2 Å³ per formula unit, formation energy -453 kJ/mol

---

### V3OF11
Space group P2_1 (No. 4), 30 atoms in the conventional cell
Cell: a = 5.442 Å, b = 4.968 Å, c = 13.946 Å, β = 98.82 °
V ×2 at 0.7499 0.5074 0.9998; neighbours 6 F at 1.72–1.94 Å
V ×2 at 0.9186 0.9589 0.3341; neighbours 1 O at 1.58 Å, 5 F at 1.80–2.04 Å
V ×2 at 0.4190 0.4650 0.3361; neighbours 6 F at 1.70–2.03 Å
O ×2 at 0.1219 0.4076 0.7792; neighbours 1 V at 1.58 Å
F ×2 at 0.7950 0.2717 0.6280; neighbours 2 V at 1.82–2.03 Å
F ×2 at 0.9433 0.2099 0.9673; neighbours 2 V at 1.91–1.94 Å
F ×2 at 0.8667 0.7682 0.7014; neighbours 2 V at 1.84–2.04 Å
F ×2 at 0.7805 0.4045 0.1188; neighbours 1 V at 1.72 Å
F ×2 at 0.9351 0.1742 0.4385; neighbours 1 V at 1.80 Å
F ×2 at 0.2722 0.1902 0.6267; neighbours 2 V at 1.83–2.02 Å
F ×2 at 0.4490 0.3075 0.9674; neighbours 2 V at 1.91–1.94 Å
F ×2 at 0.4004 0.6756 0.6984; neighbours 2 V at 1.85–2.03 Å
F ×2 at 0.2758 0.1337 0.1159; neighbours 1 V at 1.72 Å
F ×2 at 0.4495 0.3919 0.4567; neighbours 1 V at 1.70 Å
F ×2 at 0.6002 0.1337 0.7731; neighbours 1 V at 1.73 Å
Volume 186.3 Å³ per formula unit, formation energy -3972 kJ/mol

---

### CdPb9P6O26
Space group P1 (No. 1), 42 atoms in the conventional cell
Cell: a = 7.243 Å, b = 9.662 Å, c = 9.696 Å, α = 119.85 °, β = 90.03 °, γ = 90.11 °
Cd ×1 at 0.5097 0.6644 0.3328; neighbours 6 O at 2.28–2.34 Å
P ×1 at 0.7363 0.0205 0.6223; neighbours 4 O at 1.53–1.56 Å
P ×1 at 0.7369 0.3779 0.4023; neighbours 4 O at 1.54 Å
P ×1 at 0.7380 0.5972 0.9811; neighbours 4 O at 1.53–1.56 Å
P ×1 at 0.2535 0.9676 0.3749; neighbours 4 O at 1.53–1.55 Å
P ×1 at 0.2607 0.6285 0.5925; neighbours 4 O at 1.53–1.55 Å
P ×1 at 0.2577 0.4047 0.0311; neighbours 4 O at 1.53–1.55 Å
Pb ×1 at 0.7275 0.2378 0.9948; neighbours 7 O at 2.13–2.86 Å
Pb ×1 at 0.7364 0.0050 0.2388; neighbours 7 O at 2.33–3.01 Å
Pb ×1 at 0.7431 0.7710 0.7682; neighbours 7 O at 2.46–2.89 Å
Pb ×1 at 0.2521 0.7594 0.9979; neighbours 7 O at 2.45–2.99 Å
Pb ×1 at 0.2438 0.9909 0.7539; neighbours 7 O at 2.16–3.05 Å
Pb ×1 at 0.2436 0.2318 0.2289; neighbours 6 O at 2.37–2.64 Å
Pb ×1 at 0.9917 0.3367 0.6674; neighbours 9 O at 2.49–2.95 Å
Pb ×1 at 0.4853 0.3299 0.6570; neighbours 9 O at 2.47–3.07 Å
Pb ×1 at 0.9951 0.6633 0.3283; neighbours 9 O at 2.51–2.87 Å
O ×1 at 0.7283 0.8393 0.5106; neighbours 1 P at 1.53 Å, 1 Cd at 2.33 Å, 2 Pb at 2.60–2.89 Å
O ×1 at 0.7274 0.4807 0.3221; neighbours 1 P at 1.54 Å, 1 Cd at 2.34 Å, 2 Pb at 2.60–2.86 Å
O ×1 at 0.7298 0.6624 0.1610; neighbours 1 P at 1.53 Å, 1 Cd at 2.30 Å, 2 Pb at 2.51–3.01 Å
O ×1 at 0.2346 0.1457 0.4963; neighbours 1 P at 1.53 Å, 2 Pb at 2.47–2.50 Å
O ×1 at 0.2372 0.5106 0.6538; neighbours 1 P at 1.53 Å, 3 Pb at 2.49–2.99 Å
O ×1 at 0.2409 0.3443 0.8528; neighbours 1 P at 1.53 Å, 3 Pb at 2.52–3.05 Å
O ×1 at 0.5727 0.0798 0.7420; neighbours 1 P at 1.56 Å, 3 Pb at 2.42–2.98 Å
O ×1 at 0.5718 0.2608 0.3537; neighbours 1 P at 1.55 Å, 3 Pb at 2.46–2.75 Å
O ×1 at 0.5826 0.6671 0.9251; neighbours 1 P at 1.55 Å, 3 Pb at 2.49–3.07 Å
O ×1 at 0.0739 0.8978 0.2805; neighbours 1 P at 1.54 Å, 3 Pb at 2.59–2.76 Å
O ×1 at 0.0846 0.7303 0.6236; neighbours 1 P at 1.55 Å, 3 Pb at 2.47–2.77 Å
O ×1 at 0.0789 0.3727 0.0979; neighbours 1 P at 1.55 Å, 3 Pb at 2.57–2.80 Å
O ×1 at 0.4041 0.9405 0.2512; neighbours 1 P at 1.55 Å, 2 Pb at 2.45–2.50 Å
O ×1 at 0.4156 0.7509 0.6865; neighbours 1 P at 1.55 Å, 2 Pb at 2.42–2.48 Å
O ×1 at 0.4132 0.3139 0.0637; neighbours 1 P at 1.55 Å, 2 Pb at 2.38–2.44 Å
O ×1 at 0.9128 0.0710 0.7260; neighbours 1 P at 1.55 Å, 3 Pb at 2.58–2.95 Å
O ×1 at 0.9128 0.2747 0.3537; neighbours 1 P at 1.54 Å, 3 Pb at 2.60–2.85 Å
O ×1 at 0.9212 0.6364 0.9286; neighbours 1 P at 1.53 Å, 3 Pb at 2.61–2.79 Å
O ×1 at 0.7294 0.1117 0.5297; neighbours 1 P at 1.54 Å, 3 Pb at 2.48–2.69 Å
O ×1 at 0.7347 0.4813 0.5855; neighbours 1 P at 1.55 Å, 3 Pb at 2.46–2.68 Å
O ×1 at 0.7162 0.4120 0.8912; neighbours 1 P at 1.56 Å, 3 Pb at 2.35–2.77 Å
O ×1 at 0.3045 0.8755 0.4629; neighbours 1 P at 1.55 Å, 1 Cd at 2.33 Å, 2 Pb at 2.50–2.87 Å
O ×1 at 0.3042 0.5406 0.4138; neighbours 1 P at 1.54 Å, 1 Cd at 2.28 Å, 2 Pb at 2.64–2.84 Å
O ×1 at 0.3008 0.5851 0.1247; neighbours 1 P at 1.54 Å, 1 Cd at 2.32 Å, 2 Pb at 2.56–2.81 Å
O ×1 at 0.6986 0.0279 0.0127; neighbours 3 Pb at 2.13–2.46 Å
O ×1 at 0.1980 0.0004 0.9783; neighbours 3 Pb at 2.16–2.46 Å
Volume 588.5 Å³ per formula unit, formation energy -7832 kJ/mol

---

### IOF3
Space group P2_12_12_1 (No. 19), 20 atoms in the conventional cell
Cell: a = 5.579 Å, b = 5.678 Å, c = 10.110 Å
I ×4 at 0.1914 0.9435 0.3509; neighbours 1 O at 1.74 Å, 3 F at 1.84–1.93 Å
O ×4 at 0.9424 0.0806 0.2815; neighbours 1 I at 1.74 Å
F ×4 at 0.4062 0.1575 0.2642; neighbours 1 I at 1.92 Å
F ×4 at 0.2580 0.8554 0.9910; neighbours 1 I at 1.84 Å
F ×4 at 0.0110 0.2883 0.0210; neighbours 1 I at 1.93 Å
Volume 80.1 Å³ per formula unit, formation energy -577 kJ/mol

---

### RbCrO2
Space group R-3m (No. 166), 12 atoms in the conventional cell
Cell: a = 3.092 Å, c = 18.551 Å
Rb ×3 at 0.0000 0.0000 0.0000; neighbours 6 O at 2.75 Å
Cr ×3 at 0.3333 0.6667 0.1667; neighbours 6 O at 2.04 Å
O ×6 at 0.0000 0.0000 0.2204; neighbours 3 Cr at 2.04 Å, 3 Rb at 2.75 Å
Volume 51.2 Å³ per formula unit, formation energy -777 kJ/mol

---

### InTa3Si3S3O24
Space group P1 (No. 1), 102 atoms in the conventional cell
Cell: a = 8.706 Å, b = 8.722 Å, c = 22.149 Å, α = 88.94 °, β = 89.46 °, γ = 60.22 °
Ta: neighbours 6 O at 1.81–2.22 Å
In: neighbours 6 O at 1.99–2.46 Å
Si: neighbours 4 O at 1.56–1.69 Å
S: neighbours 4 O at 1.42–1.52 Å
O: neighbours 0 to 1 S at 1.42–1.52 Å, 0 to 1 In at 1.99–2.46 Å, 0 to 1 Si at 1.56–1.69 Å, 0 to 1 Ta at 1.81–2.22 Å
Volume 486.5 Å³ per formula unit, formation energy -7883 kJ/mol